# Mg6ZSi (Amm2), Z = Ti, V, Cr and Mn (computed, ±1.2 kcal/mol per atom)

- Mg6TiSi: a 4.974 Å, b 5.840 Å, c 10.904 Å, formation energy from the elements 15 kcal/mol
- Mg6VSi: a 4.949 Å, b 5.907 Å, c 10.712 Å, formation energy from the elements 31 kcal/mol
- Mg6CrSi: a 4.914 Å, b 6.057 Å, c 10.646 Å, formation energy from the elements 28 kcal/mol
- Mg6MnSi: a 4.939 Å, b 6.082 Å, c 10.612 Å, formation energy from the elements 16 kcal/mol

---

# Mg6MSi (Amm2), M = Cr, Mo and W (±0.05 eV per atom)

| compound | a (Å) | b (Å) | c (Å) | shortest distance from M (Å) | formation energy (eV per formula unit) |
| --- | --- | --- | --- | --- | --- |
| Mg6CrSi | 4.914 | 6.057 | 10.646 | 2.99 | 1.22 |
| Mg6MoSi | 4.973 | 5.661 | 10.670 | 2.83 | 1.73 |
| Mg6WSi | 5.001 | 5.613 | 10.637 | 2.81 | 2.43 |

---

# Mg6EV (Amm2), E = Ti, Zr and Hf (±0.05 eV/atom)

| compound | a (Å) | b (Å) | c (Å) | volume per formula unit (Å³) | E–Mg distance (Å) | formation energy (eV/atom) |
| --- | --- | --- | --- | --- | --- | --- |
| Mg6TiV | 4.967 | 6.095 | 10.859 | 164.4 | 3.01 | 0.235 |
| Mg6ZrV | 5.015 | 6.136 | 11.103 | 170.8 | 3.05 | 0.206 |
| Mg6HfV | 5.014 | 6.111 | 11.045 | 169.2 | 3.05 | 0.232 |

---

# Mg6GFe (Amm2), G = Ti, Zr and Hf (±5 kJ/mol per atom)

- Mg6TiFe: a 4.795 Å, b 6.054 Å, c 10.917 Å, G–Fe distance 2.74 Å, formation energy from the elements 135 kJ/mol
- Mg6ZrFe: a 4.860 Å, b 6.127 Å, c 11.110 Å, G–Fe distance 2.81 Å, formation energy from the elements 118 kJ/mol
- Mg6HfFe: a 4.845 Å, b 6.109 Å, c 11.050 Å, G–Fe distance 2.78 Å, formation energy from the elements 135 kJ/mol